# Relaxed crystal structure (calculated, ±1.2 kcal/mol per atom)

### HfTiTaMoB4C4
Space group P1 (No. 1), 24 atoms in the conventional cell
Cell: a = 5.634 Å, b = 5.642 Å, c = 7.628 Å, α = 90.02 °, β = 90.07 °, γ = 118.05 °
Hf ×1 at 0.5332 0.0405 0.9997
Hf ×1 at 0.9667 0.9669 0.5000
Ta ×1 at 0.0501 0.0563 0.9955
Ta ×1 at 0.9430 0.4506 0.4997
Ti ×1 at 0.0458 0.5397 0.0008
Ti ×1 at 0.4598 0.4523 0.5004
B ×1 at 0.3350 0.1658 0.7436
B ×1 at 0.3317 0.6582 0.7501
B ×1 at 0.8346 0.6684 0.7572
B ×1 at 0.8278 0.1666 0.7478
B ×1 at 0.1660 0.8301 0.2486
B ×1 at 0.1711 0.3384 0.2462
B ×1 at 0.6618 0.3360 0.2526
B ×1 at 0.6682 0.8385 0.2516
Mo ×1 at 0.5667 0.5657 0.0050
Mo ×1 at 0.4424 0.9236 0.5016
C ×1 at 0.3314 0.1620 0.2544
C ×1 at 0.3373 0.6656 0.2491
C ×1 at 0.8349 0.6675 0.2507
C ×1 at 0.8378 0.1732 0.2458
C ×1 at 0.1664 0.8317 0.7553
C ×1 at 0.1599 0.3283 0.7446
C ×1 at 0.6638 0.3387 0.7493
C ×1 at 0.6645 0.8351 0.7504
Volume 107.0 Å³ per formula unit, formation energy −37 kcal/mol


# Relaxed crystal structures

LaSi2P6
Space group Cmc2_1 (No. 36), 144 atoms in the conventional cell
Cell: a = 10.119 Å, b = 28.081 Å, c = 10.362 Å
La ×4 at 0.0000 0.9586 0.5761; neighbours 9 P at 3.08–3.22 Å, 2 Si at 3.94 Å
La ×4 at 0.5000 0.7340 0.6117; neighbours 10 P at 3.00–3.45 Å, 2 Si at 3.67 Å
La ×4 at 0.5000 0.8107 0.0942; neighbours 11 P at 2.96–3.67 Å
La ×4 at 0.5000 0.9189 0.5002; neighbours 10 P at 2.99–3.74 Å
Si ×8 at 0.1605 0.9193 0.1779; neighbours 4 P at 2.17–2.27 Å, 1 La at 3.94 Å
Si ×8 at 0.8232 0.8351 0.7184; neighbours 4 P at 2.20–2.29 Å
Si ×8 at 0.6712 0.6787 0.8851; neighbours 4 P at 2.22–2.27 Å, 1 La at 3.67 Å
Si ×8 at 0.1701 0.5665 0.3590; neighbours 4 P at 2.22–2.26 Å
P ×8 at 0.6661 0.7662 0.3854; neighbours 2 P at 2.21 Å, 1 Si at 2.26 Å, 2 La at 3.02–3.67 Å
P ×4 at 0.0000 0.7725 0.4011; neighbours 2 Si at 2.22 Å, 2 La at 3.00–3.08 Å
P ×4 at 0.0000 0.9579 0.2789; neighbours 2 Si at 2.21 Å, 2 La at 3.08–3.15 Å
P ×4 at 0.5000 0.5777 0.3573; neighbours 3 P at 2.18–2.21 Å, 1 La at 3.09 Å
P ×4 at 0.0000 0.8437 0.8545; neighbours 1 P at 2.21 Å, 2 Si at 2.29 Å, 1 La at 3.45 Å
P ×8 at 0.1554 0.6460 0.3544; neighbours 1 P at 2.20 Å, 2 Si at 2.24–2.27 Å, 1 La at 3.18 Å
P ×8 at 0.1998 0.5292 0.1725; neighbours 1 P at 2.21 Å, 1 Si at 2.22 Å, 2 La at 3.07–3.22 Å
P ×8 at 0.2046 0.8435 0.1773; neighbours 2 Si at 2.17–2.27 Å, 2 La at 3.08–3.24 Å
P ×8 at 0.2934 0.7418 0.1865; neighbours 1 Si at 2.20 Å, 1 P at 2.21 Å, 2 La at 3.01–3.14 Å
P ×8 at 0.2943 0.6224 0.0361; neighbours 2 Si at 2.25 Å, 2 La at 3.11–3.22 Å
P ×8 at 0.3395 0.9578 0.2545; neighbours 2 P at 2.21 Å, 1 Si at 2.25 Å, 1 La at 3.21 Å
P ×8 at 0.3459 0.5468 0.4789; neighbours 1 P at 2.18 Å, 2 Si at 2.24–2.27 Å, 1 La at 3.09 Å
P ×4 at 0.5000 0.8173 0.3790; neighbours 2 P at 2.21 Å, 3 La at 2.96–3.36 Å
P ×4 at 0.0000 0.5310 0.4632; neighbours 1 P at 2.20 Å, 2 Si at 2.26 Å, 1 La at 3.17 Å
P ×4 at 0.0000 0.5749 0.6393; neighbours 3 P at 2.20 Å, 2 La at 3.24–3.74 Å
P ×4 at 0.0000 0.6552 0.2078; neighbours 2 P at 2.20 Å, 2 La at 2.99–3.27 Å
Volume 184.0 Å³ per formula unit, formation energy -114 kcal/mol

Na9CaFe10Si20O60
Space group P1 (No. 1), 100 atoms in the conventional cell
Cell: a = 9.232 Å, b = 10.235 Å, c = 12.006 Å, α = 109.27 °, β = 94.77 °, γ = 91.84 °
Na: neighbours 8 O at 2.33–2.86 Å
Ca: neighbours 8 O at 2.30–2.81 Å
Fe: neighbours 6 O at 1.91–2.16 Å
Si: neighbours 4 O at 1.57–1.67 Å
O: neighbours 1 to 2 Si at 1.57–1.67 Å, 0 to 2 Fe at 1.91–2.16 Å, 0 to 2 Na at 2.33–2.86 Å, 0 to 1 Ca at 2.30–2.81 Å
Volume 1065.1 Å³ per formula unit, formation energy -6310 kcal/mol